Polymorphs of CsMg6Al (computed, ±1.2 kcal/mol)

A) Pm, 232.4 Å³ per formula unit, relative energy 0.0 kcal/mol; a = 8.635 Å, b = 4.935 Å, c = 11.385 Å, β = 106.6 °
   Cs: 3 Cs at 3.86–4.94 Å, 13 to 15 Mg at 3.78–4.72 Å, 0 to 2 Al at 3.78–4.24 Å
   Mg: 0 to 2 Al at 2.71–3.27 Å, 5 to 9 Mg at 2.95–3.43 Å, 2 to 4 Cs at 3.78–4.72 Å
   Al: 9 Mg at 2.71–3.27 Å, 1 Cs at 3.78–4.24 Å
B) Amm2, 273.1 Å³ per formula unit, relative energy 14.6 kcal/mol; a = 4.887 Å, b = 6.225 Å, c = 17.956 Å
   Cs: 2 Al at 4.04 Å, 8 Mg at 4.07–4.35 Å, 2 Cs at 4.89 Å
   Mg: 0 to 2 Al at 2.85–2.92 Å, 6 to 8 Mg at 3.01–3.37 Å, 0 to 2 Cs at 4.07–4.35 Å
   Al: 6 Mg at 2.85–2.92 Å, 2 Cs at 4.04 Å
C) Pm, 239.4 Å³ per formula unit, relative energy 9.2 kcal/mol; a = 7.020 Å, b = 4.549 Å, c = 7.621 Å, β = 100.4 °
   Cs: 2 Al at 3.68 Å, 14 Mg at 3.71–4.36 Å, 2 Cs at 4.55 Å
   Mg: 0 to 2 Al at 2.79–2.97 Å, 5 to 8 Mg at 3.04–3.33 Å, 2 to 4 Cs at 3.71–4.36 Å
   Al: 7 Mg at 2.79–2.97 Å, 2 Cs at 3.68 Å

Polymorphs of CsMg6B (±5 kJ/mol)

1) Cm, 206.8 Å³ per formula unit, relative energy 0.0 kJ/mol
   Cs: 2 Cs at 3.30 Å, 13 Mg at 3.65–4.46 Å
   Mg: 9 Mg at 3.14–3.43 Å, 3 Cs at 3.83–4.46 Å
   Mg: 2 B at 2.40 Å, 9 Mg at 2.90–3.43 Å, 2 Cs at 3.97–4.01 Å
   Mg: 2 B at 2.48 Å, 8 Mg at 2.90–3.30 Å, 1 Cs at 3.65 Å
   Mg: 1 B at 2.55 Å, 10 Mg at 3.11–3.31 Å, 2 Cs at 4.08–4.10 Å
   B: 7 Mg at 2.40–2.55 Å
2) Amm2, 206.8 Å³ per formula unit, relative energy 35.7 kJ/mol
   Cs: 2 Cs at 3.29 Å, 14 Mg at 3.42–4.75 Å, 2 B at 3.85 Å
   Mg: 2 B at 2.39 Å, 8 Mg at 3.00–3.49 Å, 3 Cs at 3.42–4.75 Å
   Mg: 10 Mg at 3.29–3.49 Å, 2 Cs at 4.36 Å
   Mg: 1 B at 2.46 Å, 8 Mg at 2.83–3.43 Å, 2 Cs at 3.78 Å
   Mg: 10 Mg at 3.17–3.43 Å, 2 Cs at 4.03 Å
   B: 6 Mg at 2.39–2.46 Å, 2 Cs at 3.85 Å